Polymorphs of KAuC2N2 (computed, ±4 kJ/mol)

A) P1, 140.8 Å³ per formula unit, relative energy 350.0 kJ/mol; a = 7.564 Å, b = 8.054 Å, c = 8.272 Å, α = 79.3 °, β = 63.7 °, γ = 69.2 °
   K: 3 to 4 N at 2.80–3.09 Å
   C: 1 N at 1.16 Å, 1 C at 1.38 Å
   N: 1 C at 1.16 Å, 1 to 2 K at 2.80–3.09 Å
B) R-3, 130.3 Å³ per formula unit, relative energy 0.0 kJ/mol; a = 7.129 Å, c = 26.630 Å
   K: 6 N at 2.79–2.84 Å
   Au: 2 C at 1.98 Å
   C: 1 N at 1.17 Å, 1 Au at 1.98 Å
   N: 1 C at 1.17 Å, 3 K at 2.79–2.84 Å

---

Polymorphs of KAuI4O12 (±3 kcal/mol)

a) C2, 280.8 Å³ per formula unit, relative energy 0.0 kcal/mol; a = 13.306 Å, b = 5.355 Å, c = 8.347 Å, β = 109.2 °
   K: 12 O at 2.73–3.37 Å
   Au: 4 O at 1.97 Å
   I: 3 O at 1.79–1.89 Å
   O: 1 I at 1.79–1.89 Å, 0 to 2 K at 2.73–3.37 Å, 0 to 1 Au at 1.97 Å
b) P1, 287.2 Å³ per formula unit, relative energy 0.0 kcal/mol; a = 5.629 Å, b = 7.151 Å, c = 8.100 Å, α = 105.2 °, β = 93.5 °, γ = 111.9 °
   K: 10 O at 2.71–3.48 Å
   Au: 4 O at 1.97–1.98 Å
   I: 3 O at 1.78–1.90 Å
   O: 1 I at 1.78–1.90 Å, 0 to 1 K at 2.71–3.48 Å, 0 to 1 Au at 1.97–1.98 Å

---

Polymorphs of KAuO2 (±7 meV/atom)

1) Pmmm, 61.7 Å³ per formula unit, relative energy 0 meV/atom; a = 2.998 Å, b = 3.546 Å, c = 5.808 Å
   K (0.500, 0.000, 0.000): 8 O at 2.80 Å
   Au (0.500, 0.500, 0.500): 4 O at 2.01 Å
   O (0.000, 0.500, 0.271): 2 Au at 2.01 Å, 4 K at 2.80 Å
2) Cmcm, 73.4 Å³ per formula unit, relative energy 14 meV/atom; a = 4.096 Å, b = 12.027 Å, c = 5.958 Å
   K (0.000, 0.791, 0.250): 6 O at 2.64–2.78 Å
   Au (0.500, 0.997, 0.750): 4 O at 2.00 Å
   O (0.500, 0.889, 0.494): 2 Au at 2.00 Å, 3 K at 2.64–2.78 Å

---

Polymorphs of KB3O5 (±6 kJ/mol)

a) C2/c, 91.0 Å³ per formula unit, relative energy 0.0 kJ/mol
   K: 11 O at 2.62–3.51 Å
   B: 3 to 4 O at 1.37–1.54 Å
   O: 2 to 3 B at 1.37–1.54 Å, 1 to 3 K at 2.62–3.51 Å
b) P2_1/c, 106.6 Å³ per formula unit, relative energy 3.0 kJ/mol
   K: 7 to 10 O at 2.61–3.43 Å
   B: 3 to 4 O at 1.34–1.49 Å
   O: 2 B at 1.34–1.49 Å, 1 to 2 K at 2.61–3.43 Å